# Relaxed crystal structures (computed, from a machine-learned potential, ±3 kJ/mol per atom)

Li3CoMnO5
Space group C2 (No. 5), 40 atoms in the conventional cell
Cell: a = 4.865 Å, b = 14.089 Å, c = 4.958 Å, β = 108.91 °
Li ×2 at 0.0000 0.8933 0.0000; neighbours 6 O at 1.95–2.16 Å
Li ×2 at 0.5000 0.7962 0.0000; neighbours 6 O at 2.09–2.13 Å
Li ×2 at 0.0000 0.7075 0.0000; neighbours 6 O at 1.97–2.22 Å
Li ×2 at 0.5000 0.6072 0.0000; neighbours 6 O at 2.02–2.13 Å
Li ×2 at 0.5000 0.9977 0.0000; neighbours 6 O at 2.00–2.10 Å
Li ×2 at 0.5000 0.7051 0.5000; neighbours 6 O at 1.96–2.10 Å
Mn ×2 at 0.5000 0.5001 0.5000; neighbours 6 O at 1.87–1.93 Å
Mn ×2 at 0.0000 0.6039 0.5000; neighbours 6 O at 1.84–1.97 Å
Co ×2 at 0.5000 0.8980 0.5000; neighbours 6 O at 1.87–1.98 Å
Co ×2 at 0.0000 0.7987 0.5000; neighbours 6 O at 1.92 Å
O ×4 at 0.2388 0.8994 0.7179; neighbours 2 Co at 1.92 Å, 1 Mn at 1.93 Å, 3 Li at 2.08–2.13 Å
O ×4 at 0.7470 0.8058 0.7258; neighbours 2 Co at 1.87–1.92 Å, 4 Li at 1.95–2.09 Å
O ×4 at 0.2205 0.6975 0.7296; neighbours 1 Mn at 1.84 Å, 1 Co at 1.92 Å, 4 Li at 1.97–2.10 Å
O ×4 at 0.7497 0.5916 0.7248; neighbours 2 Mn at 1.87–1.91 Å, 4 Li at 2.00–2.22 Å
O ×4 at 0.2465 0.5015 0.7220; neighbours 2 Mn at 1.90–1.97 Å, 1 Co at 1.98 Å, 3 Li at 2.10–2.16 Å
Volume 80.4 Å³ per formula unit, formation energy -1933 kJ/mol

---

Li9Co5Mn2O16
Space group Cm (No. 8), 64 atoms in the conventional cell
Cell: a = 4.942 Å, b = 2.799 Å, c = 38.161 Å, β = 91.32 °
Li ×2 at 0.2901 0.0000 0.9385; neighbours 6 O at 2.04–2.12 Å
Li ×2 at 0.4205 0.5000 0.8146; neighbours 6 O at 2.01–2.26 Å
Li ×2 at 0.0678 0.5000 0.6837; neighbours 6 O at 2.01–2.26 Å
Li ×2 at 0.1981 0.0000 0.5595; neighbours 6 O at 2.05–2.14 Å
Li ×2 at 0.3368 0.5000 0.4381; neighbours 6 O at 2.06–2.10 Å
Li ×2 at 0.4199 0.0000 0.3095; neighbours 6 O at 2.06–2.11 Å
Li ×2 at 0.0627 0.0000 0.1885; neighbours 6 O at 2.08–2.11 Å
Li ×2 at 0.2053 0.5000 0.0675; neighbours 6 O at 2.06–2.11 Å
Li ×2 at 0.2442 0.0000 0.7492; neighbours 6 O at 2.09–2.12 Å
Mn ×2 at 0.4973 0.5000 0.0034; neighbours 6 O at 1.91–2.17 Å, 2 Mn at 2.80 Å
Mn ×2 at 0.1284 0.0000 0.3737; neighbours 6 O at 1.92–2.17 Å, 2 Mn at 2.80 Å
Co ×2 at 0.1103 0.5000 0.8789; neighbours 6 O at 1.90–1.94 Å
Co ×2 at 0.3763 0.5000 0.6194; neighbours 6 O at 1.90–1.93 Å
Co ×2 at 0.0175 0.5000 0.4982; neighbours 6 O at 1.91–1.93 Å
Co ×2 at 0.2400 0.5000 0.2491; neighbours 6 O at 1.92 Å
Co ×2 at 0.3853 0.0000 0.1280; neighbours 6 O at 1.92 Å
O ×2 at 0.1216 0.5000 0.9737; neighbours 3 Mn at 1.91–2.15 Å, 3 Li at 2.09–2.12 Å
O ×2 at 0.2739 0.0000 0.8532; neighbours 3 Co at 1.90 Å, 3 Li at 2.17–2.26 Å
O ×2 at 0.4035 0.5000 0.7145; neighbours 6 Li at 2.01–2.12 Å
O ×2 at 0.0394 0.5000 0.5926; neighbours 3 Co at 1.92 Å, 3 Li at 2.05–2.08 Å
O ×2 at 0.1809 0.0000 0.4716; neighbours 3 Co at 1.92 Å, 3 Li at 2.06–2.10 Å
O ×2 at 0.2506 0.5000 0.3436; neighbours 3 Mn at 1.92–2.17 Å, 3 Li at 2.06–2.10 Å
O ×2 at 0.4035 0.0000 0.2226; neighbours 3 Co at 1.92 Å, 3 Li at 2.08–2.11 Å
O ×2 at 0.0489 0.0000 0.1015; neighbours 3 Co at 1.92 Å, 3 Li at 2.07–2.11 Å
O ×2 at 0.4471 0.5000 0.9058; neighbours 3 Co at 1.92 Å, 3 Li at 2.04–2.08 Å
O ×2 at 0.0847 0.5000 0.7838; neighbours 6 Li at 2.01–2.12 Å
O ×2 at 0.2127 0.0000 0.6451; neighbours 3 Co at 1.90 Å, 3 Li at 2.16–2.26 Å
O ×2 at 0.3541 0.5000 0.5245; neighbours 3 Co at 1.91 Å, 3 Li at 2.09–2.14 Å
O ×2 at 0.0059 0.5000 0.4037; neighbours 3 Mn at 1.92–2.17 Å, 3 Li at 2.07–2.10 Å
O ×2 at 0.0765 0.0000 0.2756; neighbours 3 Co at 1.92 Å, 3 Li at 2.07–2.11 Å
O ×2 at 0.2218 0.5000 0.1545; neighbours 3 Co at 1.92 Å, 3 Li at 2.08–2.10 Å
O ×2 at 0.3741 0.0000 0.0336; neighbours 3 Mn at 1.92–2.17 Å, 3 Li at 2.06–2.09 Å
Volume 263.8 Å³ per formula unit, formation energy -5498 kJ/mol

---

Li7Co3Mn2O12
Space group P2/m (No. 10), 24 atoms in the conventional cell
Cell: a = 4.985 Å, b = 2.822 Å, c = 13.953 Å, β = 91.00 °
Li ×1 at 0.5000 0.0000 0.5000; neighbours 6 O at 2.08 Å
Li ×2 at 0.6641 0.5000 0.6750; neighbours 6 O at 1.97–2.20 Å
Li ×2 at 0.8206 0.0000 0.8482; neighbours 6 O at 1.87–2.31 Å
Li ×1 at 0.0000 0.5000 0.0000; neighbours 6 O at 2.14–2.18 Å
Li ×1 at 0.5000 0.0000 0.0000; neighbours 6 O at 2.04 Å
Mn ×2 at 0.8338 0.0000 0.3328; neighbours 6 O at 1.85–1.96 Å
Co ×1 at 0.0000 0.5000 0.5000; neighbours 6 O at 1.92 Å
Co ×2 at 0.3335 0.5000 0.8374; neighbours 6 O at 1.81–2.06 Å
O ×2 at 0.6916 0.5000 0.4149; neighbours 1 Co at 1.93 Å, 2 Mn at 1.96 Å, 3 Li at 2.09–2.15 Å
O ×2 at 0.8600 0.0000 0.5779; neighbours 2 Co at 1.92 Å, 1 Mn at 1.95 Å, 3 Li at 2.08–2.20 Å
O ×2 at 0.0192 0.5000 0.7395; neighbours 2 Mn at 1.89 Å, 3 Li at 1.97–2.31 Å, 1 Co at 2.06 Å
O ×2 at 0.1803 0.0000 0.9056; neighbours 2 Co at 1.87 Å, 4 Li at 1.95–2.14 Å
O ×2 at 0.3588 0.5000 0.0921; neighbours 1 Co at 1.81 Å, 5 Li at 1.87–2.18 Å
O ×2 at 0.5334 0.0000 0.2526; neighbours 1 Mn at 1.85 Å, 3 Li at 2.00–2.24 Å, 2 Co at 2.01 Å
Volume 196.3 Å³ per formula unit, formation energy -4309 kJ/mol

---

Li9Co5Mn2O16
Space group P1 (No. 1), 32 atoms in the conventional cell
Cell: a = 4.948 Å, b = 7.419 Å, c = 7.421 Å, α = 81.94 °, β = 83.97 °, γ = 71.22 °
Li ×1 at 0.5085 0.9290 0.1886; neighbours 6 O at 1.97–2.15 Å
Li ×1 at 0.5029 0.5663 0.2952; neighbours 6 O at 1.99–2.17 Å
Li ×1 at 0.5011 0.8137 0.5624; neighbours 6 O at 1.98–2.10 Å
Li ×1 at 0.4960 0.4376 0.6958; neighbours 6 O at 1.94–2.13 Å
Li ×1 at 0.5050 0.6756 0.9466; neighbours 6 O at 2.00–2.17 Å
Li ×1 at 0.4824 0.3285 0.0624; neighbours 6 O at 1.97–2.19 Å
Li ×1 at 0.4987 0.1855 0.4369; neighbours 6 O at 1.98–2.11 Å
Li ×1 at 0.5046 0.0645 0.8114; neighbours 6 O at 1.98–2.11 Å
Li ×1 at 0.9987 0.6216 0.1207; neighbours 6 O at 1.98–2.06 Å
Mn ×1 at 0.0005 0.9952 0.0019; neighbours 6 O at 1.85–1.95 Å
Mn ×1 at 0.0005 0.5019 0.4950; neighbours 6 O at 1.85–1.95 Å
Co ×1 at 0.9983 0.2519 0.2494; neighbours 6 O at 1.89–1.94 Å
Co ×1 at 0.0014 0.8738 0.3743; neighbours 6 O at 1.91 Å
Co ×1 at 0.0006 0.1249 0.6249; neighbours 6 O at 1.90–1.92 Å
Co ×1 at 0.0007 0.7492 0.7520; neighbours 6 O at 1.88–1.94 Å
Co ×1 at 0.9990 0.3773 0.8774; neighbours 6 O at 1.89–1.94 Å
O ×1 at 0.2185 0.1644 0.0329; neighbours 2 Co at 1.91 Å, 1 Mn at 1.95 Å, 3 Li at 2.10–2.15 Å
O ×1 at 0.2306 0.7990 0.1558; neighbours 1 Mn at 1.86 Å, 1 Co at 1.92 Å, 4 Li at 1.97–2.06 Å
O ×1 at 0.2168 0.0375 0.4090; neighbours 3 Co at 1.90–1.93 Å, 3 Li at 2.08–2.13 Å
O ×1 at 0.2201 0.6611 0.5316; neighbours 1 Mn at 1.90 Å, 2 Co at 1.92–1.94 Å, 3 Li at 2.10–2.17 Å
O ×1 at 0.2209 0.9130 0.7831; neighbours 1 Mn at 1.92 Å, 2 Co at 1.92 Å, 3 Li at 2.09–2.17 Å
O ×1 at 0.2266 0.5347 0.8958; neighbours 2 Co at 1.88 Å, 4 Li at 1.94–2.07 Å
O ×1 at 0.2279 0.4025 0.2950; neighbours 1 Mn at 1.85 Å, 1 Co at 1.91 Å, 4 Li at 1.98–2.10 Å
O ×1 at 0.2205 0.2876 0.6575; neighbours 2 Co at 1.92–1.94 Å, 1 Mn at 1.95 Å, 3 Li at 2.08 Å
O ×1 at 0.7713 0.7130 0.3569; neighbours 1 Mn at 1.85 Å, 1 Co at 1.92 Å, 4 Li at 1.98–2.09 Å
O ×1 at 0.7801 0.3384 0.4687; neighbours 1 Mn at 1.91 Å, 2 Co at 1.92 Å, 3 Li at 2.11–2.16 Å
O ×1 at 0.7803 0.5879 0.7180; neighbours 2 Co at 1.91 Å, 1 Mn at 1.95 Å, 3 Li at 2.09 Å
O ×1 at 0.7812 0.2112 0.8425; neighbours 2 Co at 1.92–1.94 Å, 1 Mn at 1.94 Å, 3 Li at 2.05–2.16 Å
O ×1 at 0.7698 0.4524 0.0914; neighbours 2 Co at 1.89 Å, 4 Li at 1.97–2.00 Å
O ×1 at 0.7810 0.0848 0.2166; neighbours 1 Mn at 1.91 Å, 2 Co at 1.91–1.94 Å, 3 Li at 2.08–2.19 Å
O ×1 at 0.7836 0.9635 0.5909; neighbours 3 Co at 1.90–1.94 Å, 3 Li at 2.08 Å
O ×1 at 0.7721 0.8524 0.9596; neighbours 1 Mn at 1.85 Å, 1 Co at 1.91 Å, 4 Li at 1.98–2.16 Å
Volume 254.9 Å³ per formula unit, formation energy -5906 kJ/mol

---

Li9Co5Mn2O16
Space group C2/m (No. 12), 64 atoms in the conventional cell
Cell: a = 9.707 Å, b = 5.617 Å, c = 9.468 Å, β = 100.06 °
Li ×8 at 0.1188 0.7429 0.7498; neighbours 6 O at 2.04–2.13 Å
Li ×4 at 0.6191 0.0000 0.2486; neighbours 6 O at 2.02–2.11 Å
Li ×4 at 0.8753 0.0000 0.7491; neighbours 6 O at 1.99–2.10 Å
Li ×2 at 0.0000 0.5000 0.5000; neighbours 6 O at 1.99–2.00 Å
Mn ×4 at 0.7500 0.2500 0.5000; neighbours 6 O at 1.88–1.92 Å, 2 Mn at 2.81 Å
Co ×4 at 0.7501 0.0000 0.9999; neighbours 6 O at 1.91 Å
Co ×4 at 0.5000 0.7496 0.0000; neighbours 6 O at 1.91 Å
Co ×2 at 0.5000 0.5000 0.5000; neighbours 6 O at 1.92 Å
O ×4 at 0.6861 0.5000 0.6112; neighbours 2 Mn at 1.92 Å, 1 Co at 1.93 Å, 3 Li at 2.11–2.13 Å
O ×8 at 0.1855 0.7492 0.1089; neighbours 3 Co at 1.91 Å, 3 Li at 2.10–2.12 Å
O ×4 at 0.6930 0.0000 0.6131; neighbours 2 Mn at 1.91 Å, 4 Li at 1.99–2.09 Å
O ×8 at 0.9297 0.7601 0.6137; neighbours 1 Mn at 1.88 Å, 1 Co at 1.92 Å, 4 Li at 1.99–2.07 Å
O ×4 at 0.9355 0.5000 0.1097; neighbours 3 Co at 1.92 Å, 3 Li at 2.02–2.04 Å
O ×4 at 0.9349 0.0000 0.1087; neighbours 3 Co at 1.91 Å, 3 Li at 2.08 Å
Volume 254.1 Å³ per formula unit, formation energy -5906 kJ/mol

---

Li4Co2MnO7
Space group C2/m (No. 12), 56 atoms in the conventional cell
Cell: a = 4.862 Å, b = 19.647 Å, c = 4.943 Å, β = 108.92 °
Li ×2 at 0.5000 0.0000 0.0000; neighbours 6 O at 1.97–2.11 Å
Li ×4 at 0.0000 0.9310 0.0000; neighbours 6 O at 2.07–2.11 Å
Li ×4 at 0.5000 0.8578 0.0000; neighbours 6 O at 1.98–2.11 Å
Li ×4 at 0.0000 0.7854 0.0000; neighbours 6 O at 2.08 Å
Li ×2 at 0.0000 0.0000 0.5000; neighbours 6 O at 2.02 Å
Mn ×4 at 0.5000 0.0711 0.5000; neighbours 6 O at 1.89–1.93 Å, 1 Mn at 2.79 Å
Co ×4 at 0.0000 0.8572 0.5000; neighbours 6 O at 1.90–1.93 Å
Co ×4 at 0.5000 0.7855 0.5000; neighbours 6 O at 1.90–1.93 Å
O ×8 at 0.2533 0.0758 0.7257; neighbours 1 Mn at 1.89 Å, 1 Co at 1.90 Å, 4 Li at 1.98–2.11 Å
O ×4 at 0.7206 0.0000 0.7295; neighbours 2 Mn at 1.90 Å, 4 Li at 1.97–2.07 Å
O ×8 at 0.7417 0.8573 0.7204; neighbours 2 Co at 1.91–1.93 Å, 1 Mn at 1.93 Å, 3 Li at 2.08–2.11 Å
O ×8 at 0.2391 0.7849 0.7176; neighbours 3 Co at 1.90–1.93 Å, 3 Li at 2.08–2.11 Å
Volume 111.7 Å³ per formula unit, formation energy -2627 kJ/mol

---

Li4Co2MnO7
Space group C2/m (No. 12), 56 atoms in the conventional cell
Cell: a = 4.963 Å, b = 2.798 Å, c = 33.594 Å, β = 94.16 °
Li ×2 at 0.5000 0.0000 0.0000; neighbours 6 O at 2.08 Å
Li ×4 at 0.1745 0.0000 0.1463; neighbours 6 O at 2.06–2.11 Å
Li ×4 at 0.4028 0.5000 0.2845; neighbours 6 O at 2.05–2.14 Å
Li ×4 at 0.6246 0.0000 0.4257; neighbours 6 O at 2.01–2.27 Å
Li ×2 at 0.5000 0.5000 0.5000; neighbours 6 O at 2.10–2.11 Å
Mn ×4 at 0.6643 0.5000 0.9271; neighbours 6 O at 1.92–2.18 Å, 2 Mn at 2.80 Å
Co ×4 at 0.5379 0.0000 0.2147; neighbours 6 O at 1.91–1.93 Å
Co ×4 at 0.2690 0.0000 0.3525; neighbours 6 O at 1.90–1.94 Å
O ×4 at 0.8085 0.0000 0.9614; neighbours 3 Mn at 1.92–2.18 Å, 3 Li at 2.08 Å
O ×4 at 0.4804 0.0000 0.1071; neighbours 3 Mn at 1.92–2.17 Å, 3 Li at 2.08–2.11 Å
O ×4 at 0.2210 0.0000 0.2446; neighbours 3 Co at 1.91 Å, 3 Li at 2.09–2.14 Å
O ×4 at 0.4520 0.5000 0.3818; neighbours 3 Co at 1.90 Å, 3 Li at 2.16–2.27 Å
O ×4 at 0.6869 0.0000 0.5394; neighbours 6 Li at 2.01–2.11 Å
O ×4 at 0.4141 0.0000 0.6779; neighbours 3 Co at 1.92–1.94 Å, 3 Li at 2.05–2.09 Å
O ×4 at 0.6454 0.5000 0.8155; neighbours 3 Co at 1.92 Å, 3 Li at 2.06–2.11 Å
Volume 116.3 Å³ per formula unit, formation energy -2408 kJ/mol

---

Li4Co3MnO8
Space group C2/m (No. 12), 32 atoms in the conventional cell
Cell: a = 9.895 Å, b = 5.602 Å, c = 5.014 Å, β = 110.47 °
Li ×4 at 0.2478 0.0000 0.4921; neighbours 6 O at 1.97–2.19 Å
Li ×4 at 0.0000 0.2524 0.5000; neighbours 6 O at 2.07–2.16 Å
Mn ×2 at 0.0000 0.5000 0.0000; neighbours 6 O at 1.93–2.11 Å
Co ×4 at 0.2500 0.7500 0.0000; neighbours 6 O at 1.92 Å
Co ×2 at 0.0000 0.0000 0.0000; neighbours 6 O at 1.92 Å
O ×4 at 0.1389 0.5000 0.7613; neighbours 2 Co at 1.92 Å, 3 Li at 1.97–2.07 Å, 1 Mn at 2.11 Å
O ×8 at 0.8771 0.7508 0.7822; neighbours 2 Co at 1.92 Å, 1 Mn at 1.93 Å, 3 Li at 2.04–2.16 Å
O ×4 at 0.1275 0.0000 0.7842; neighbours 3 Co at 1.92 Å, 3 Li at 2.09–2.19 Å
Volume 130.2 Å³ per formula unit, formation energy -2854 kJ/mol

# Relaxed crystal structure (±0.03 eV per atom)

### Li9Co5Mn2O16
Space group P2 (No. 3), 32 atoms in the conventional cell
Cell: a = 4.852 Å, b = 11.330 Å, c = 4.932 Å, β = 108.19 °
Li ×1 at 0.5000 0.8571 0.0000
Li ×1 at 0.0000 0.7354 0.0000
Li ×1 at 0.5000 0.6114 0.0000
Li ×1 at 0.0000 0.5049 0.0000
Li ×1 at 0.5000 0.3945 0.0000
Li ×1 at 0.0000 0.2672 0.0000
Li ×1 at 0.5000 0.1342 0.0000
Li ×1 at 0.0000 0.9944 0.0000
Li ×1 at 0.5000 0.5014 0.5000
Mn ×1 at 0.5000 0.9967 0.5000
Mn ×1 at 0.0000 0.1292 0.5000
Co ×1 at 0.0000 0.8735 0.5000
Co ×1 at 0.5000 0.7468 0.5000
Co ×1 at 0.0000 0.6233 0.5000
Co ×1 at 0.0000 0.3785 0.5000
Co ×1 at 0.5000 0.2528 0.5000
O ×2 at 0.2612 0.8792 0.2776
O ×2 at 0.7653 0.7533 0.2849
O ×2 at 0.2573 0.6338 0.2743
O ×2 at 0.7844 0.4998 0.2726
O ×2 at 0.2579 0.3657 0.2768
O ×2 at 0.7622 0.2458 0.2791
O ×2 at 0.2560 0.1200 0.2769
O ×2 at 0.7569 0.0020 0.2779
Volume 257.6 Å³ per formula unit, formation energy -59.65 eV per formula unit